Mixtures of solids and their lowest-energy products at 0 K (computed)

MoS2 + Cr2S3: no products of lower energy found

RuTe2 + Tb2Te3: no products of lower energy found

SbCl3 + 2 CCl4 ⟶ 2 CCl3 + SbCl5
Formation energies (eV): SbCl3 -4.052; CCl4 -1.468; CCl3 -1.145; SbCl5 -4.859.
ΔE = 2×(-1.145) + 1×(-4.859) − 1×(-4.052) − 2×(-1.468) ≈ -0.16 ± 0.1 eV

P2Se5 + K2Se ⟶ 2 KPSe3
Formation energies (eV): P2Se5 -0.267; K2Se -3.842; KPSe3 -3.084.
ΔE = 2×(-3.084) − 1×(-0.267) − 1×(-3.842) ≈ -2.06 ± 0.3 eV


Crystal structures of MgMo2S4 (±7 meV/atom)

A) F-43m, 129.8 Å³ per formula unit, energy above the lowest 75 meV/atom
   Mg: 4 S at 2.44 Å
   Mg: 4 S at 2.24 Å
   Mo: 6 S at 2.32–2.63 Å
   S: 1 Mg at 2.44 Å, 3 Mo at 2.63 Å
   S: 1 Mg at 2.24 Å, 3 Mo at 2.32 Å

B) R-3m, 126.4 Å³ per formula unit, energy above the lowest 186 meV/atom
   Mg: 2 S at 2.68 Å
   Mo: 6 S at 2.39–2.41 Å
   S: 3 Mo at 2.41 Å, 1 Mg at 2.68 Å
   S: 3 Mo at 2.39 Å

C) C2/m, 119.8 Å³ per formula unit, energy above the lowest 0 meV/atom
   Mg: 6 S at 2.52–2.58 Å
   Mo: 6 S at 2.35–2.55 Å, 2 Mo at 2.83 Å
   S: 2 Mg at 2.52 Å, 3 Mo at 2.53–2.55 Å
   S: 3 Mo at 2.35–2.41 Å, 1 Mg at 2.58 Å

D) R-3m, 126.4 Å³ per formula unit, energy above the lowest 185 meV/atom
   Mg: 2 S at 2.69 Å
   Mo: 6 S at 2.40 Å
   S: 3 Mo at 2.40 Å
   S: 3 Mo at 2.41 Å, 1 Mg at 2.69 Å

E) Pm, 123.2 Å³ per formula unit, energy above the lowest 299 meV/atom
   Mg: 5 S at 2.46–2.54 Å
   Mo: 5 S at 2.37–2.52 Å
   Mo: 5 S at 2.34–2.46 Å
   S: 3 Mo at 2.34–2.37 Å
   S: 3 Mo at 2.46–2.52 Å, 2 Mg at 2.54 Å
   S: 2 Mo at 2.38 Å, 1 Mg at 2.46 Å
   S: 2 Mo at 2.38 Å, 2 Mg at 2.54 Å


MoSJ in F-43m (No. 216): J = Cl, Br and I (±0.7 kcal/mol per atom)

- MoSCl: a 9.658 Å, volume per formula unit 56.3 Å³, J–Mo distance 2.61 Å, energy of formation -72 kcal/mol
- MoSBr: a 9.889 Å, volume per formula unit 60.4 Å³, J–Mo distance 2.73 Å, energy of formation -61 kcal/mol
- MoSI: a 10.298 Å, volume per formula unit 68.2 Å³, J–Mo distance 2.90 Å, energy of formation -49 kcal/mol


Median bond lengths in relaxed crystals

bond: Mo–S, Mo–S
neighbours: 4, 6
average length, median (Å): 2.21, 2.43
average length, middle 80% (Å): 2.19–2.36, 2.41–2.47
crystals: 12, 480
example: CuMoNS4, MoW2Te4S2


Crystal structures of MoS2 (±1.9 kJ/mol)

A) P6_3/mmc, 52.8 Å³ per formula unit, energy above the lowest 0.8 kJ/mol
   Mo: 6 S at 2.40 Å
   S: 3 Mo at 2.40 Å

B) P-6m2, 117.8 Å³ per formula unit, energy above the lowest 21.2 kJ/mol
   Mo: 6 S at 2.40 Å
   S: 3 Mo at 2.40 Å

C) C2, 63.7 Å³ per formula unit, energy above the lowest 216.7 kJ/mol
   Mo: 4 S at 2.23–2.36 Å, 1 Mo at 2.82 Å
   S: 2 Mo at 2.23–2.36 Å

D) P-3m1, 71.1 Å³ per formula unit, energy above the lowest 5.6 kJ/mol
   Mo: 6 S at 2.40 Å
   S: 3 Mo at 2.40 Å

E) R3m, 52.6 Å³ per formula unit, energy above the lowest 0.3 kJ/mol
   Mo: 6 S at 2.40 Å
   S: 3 Mo at 2.40 Å

F) Pmmn, 90.4 Å³ per formula unit, energy above the lowest 56.3 kJ/mol
   Mo: 4 to 6 S at 2.36–2.43 Å
   S: 2 to 3 Mo at 2.36–2.43 Å

G) F-43m, 53.5 Å³ per formula unit, energy above the lowest 80.2 kJ/mol
   Mo: 6 S at 2.35–2.50 Å
   S: 3 Mo at 2.35–2.50 Å

H) P6_3/mmc, 52.6 Å³ per formula unit, energy above the lowest 0.0 kJ/mol
   Mo: 6 S at 2.40 Å
   S: 3 Mo at 2.40 Å


Average Al voltages between lowest structures, 0 K (±0.12 V)

- MoS2: step MoS2 to AlMo4S8, Al per unit of it 0 to 0.25, voltage against Al metal 0.45 V